# PtGa2 polymorphs (computed, ±0.5 kcal/mol)

1) I4_1/acd, 48.3 Å³ per formula unit, energy above the lowest 0.0 kcal/mol; a = 8.503 Å, c = 21.358 Å; origin choice 2
   Ga (0.049, 0.473, 0.812): 4 Pt at 2.54–2.62 Å, 5 Ga at 2.69–2.76 Å
   Ga (0.276, 0.699, 0.811): 4 Pt at 2.55–2.62 Å, 5 Ga at 2.71–2.78 Å
   Pt (0.000, 0.250, 0.020): 8 Ga at 2.55–2.61 Å, 2 Pt at 3.20 Å
   Pt (0.688, 0.062, 0.875): 8 Ga at 2.54–2.62 Å, 2 Pt at 3.20 Å
2) Fm-3m, 51.4 Å³ per formula unit, energy above the lowest 1.1 kcal/mol; a = 5.903 Å
   Ga (0.750, 0.250, 0.750): 4 Pt at 2.56 Å, 6 Ga at 2.95 Å
   Pt (0.000, 0.000, 0.000): 8 Ga at 2.56 Å